# Relaxed crystal structures (computed, ±0.7 kcal/mol per atom)

### KAuF4
Space group I4/mcm (No. 140), 24 atoms in the conventional cell
Cell: a = 5.929 Å, c = 11.336 Å
K ×4; neighbours 8 F at 2.67 Å
Au ×4; neighbours 4 F at 1.92 Å
F ×16; neighbours 1 Au at 1.92 Å, 2 K at 2.67 Å
Volume 99.6 Å³ per formula unit, formation energy -255 kcal/mol
Same arrangement of atoms: NaAgF4, SrCuF4, KAgF4, LiCuF4

### K3AuF12
Space group P1 (No. 1), 16 atoms in the conventional cell
Cell: a = 5.233 Å, b = 7.043 Å, c = 8.683 Å, α = 67.89 °, β = 73.19 °, γ = 88.38 °
K ×1; neighbours 12 F at 2.55–3.41 Å
K ×1; neighbours 10 F at 2.63–3.18 Å
K ×1; neighbours 8 F at 2.64–3.25 Å
Au ×1; neighbours 4 F at 1.91 Å
F ×1; neighbours 2 K at 2.74–3.32 Å
F ×1; neighbours 2 K at 2.99–3.06 Å
F ×1; neighbours 3 K at 2.65–2.86 Å
F ×1; neighbours 3 K at 2.80–3.41 Å
F ×1; neighbours 3 K at 2.64–2.80 Å
F ×1; neighbours 2 K at 2.81–3.05 Å
F ×1; neighbours 1 Au at 1.91 Å, 2 K at 2.57–2.69 Å
F ×1; neighbours 3 K at 2.67–2.99 Å
F ×1; neighbours 1 Au at 1.91 Å, 2 K at 2.72–2.87 Å
F ×1; neighbours 4 K at 2.62–3.25 Å
F ×1; neighbours 1 Au at 1.91 Å, 2 K at 2.55–2.63 Å
F ×1; neighbours 1 Au at 1.91 Å, 2 K at 2.71–2.89 Å
Volume 282.6 Å³ per formula unit, formation energy -487 kcal/mol

---

# Relaxed crystal structure

K2AuNbF6
Space group C2/m (No. 12), 20 atoms in the conventional cell
Cell: a = 11.192 Å, b = 7.769 Å, c = 5.348 Å, β = 114.15 °
K ×4 at 0.6978 0.0000 0.6565; neighbours 5 F at 2.62–2.79 Å
Nb ×2 at 0.5000 0.5000 0.5000; neighbours 6 F at 1.88 Å
Au ×2 at 0.5000 0.0000 0.0000
F ×8 at 0.3815 0.3299 0.5163; neighbours 1 Nb at 1.90 Å, 2 K at 2.75–2.79 Å
F ×4 at 0.9096 0.0000 0.1154; neighbours 1 Nb at 1.88 Å, 1 K at 2.62 Å
Volume 212.2 Å³ per formula unit, formation energy -595 kcal/mol